Relaxed crystal structures (computed, from a machine-learned potential, ±5 kJ/mol per atom)

TbMnO3
Space group Pnma (No. 62), 20 atoms in the conventional cell
Cell: a = 5.915 Å, b = 12.859 Å, c = 3.380 Å
Tb ×4; neighbours 6 O at 2.23–2.26 Å
Mn ×4; neighbours 4 O at 1.94–2.01 Å
O ×4; neighbours 4 Tb at 2.23–2.26 Å
O ×8; neighbours 2 Mn at 1.94–2.01 Å, 1 Tb at 2.26 Å
Volume 64.3 Å³ per formula unit, formation energy -1275 kJ/mol

RbH5C7SO5
Space group Pbca (No. 61), 152 atoms in the conventional cell
Cell: a = 7.036 Å, b = 25.332 Å, c = 10.413 Å
Rb ×8; neighbours 9 O at 2.84–3.60 Å
H ×8; neighbours 1 C at 1.08 Å
H ×8; neighbours 1 O at 0.99 Å
H ×8; neighbours 1 C at 1.08 Å
H ×8; neighbours 1 C at 1.08 Å
H ×8; neighbours 1 C at 1.08 Å
C ×8; neighbours 1 H at 1.08 Å, 2 C at 1.39 Å
C ×8; neighbours 3 C at 1.39–1.50 Å
C ×8; neighbours 2 O at 1.21–1.32 Å, 1 C at 1.50 Å
C ×8; neighbours 1 H at 1.08 Å, 2 C at 1.39 Å
C ×8; neighbours 1 H at 1.08 Å, 2 C at 1.39 Å
C ×8; neighbours 1 H at 1.08 Å, 2 C at 1.39 Å
C ×8; neighbours 2 C at 1.39 Å, 1 S at 1.78 Å
S ×8; neighbours 3 O at 1.45–1.46 Å, 1 C at 1.78 Å
O ×8; neighbours 1 S at 1.45 Å, 2 Rb at 2.90–3.10 Å
O ×8; neighbours 1 H at 0.99 Å, 1 C at 1.32 Å
O ×8; neighbours 1 C at 1.21 Å, 2 Rb at 2.91–3.06 Å
O ×8; neighbours 1 S at 1.46 Å, 2 Rb at 3.04–3.60 Å
O ×8; neighbours 1 S at 1.45 Å, 3 Rb at 2.84–2.94 Å
Volume 232.0 Å³ per formula unit, formation energy -1301 kJ/mol

Zn3H10C2P3NO13
Space group P2_1/c (No. 14), 128 atoms in the conventional cell
Cell: a = 12.779 Å, b = 5.245 Å, c = 20.777 Å, β = 98.32 °
Zn ×4; neighbours 4 O at 1.88–2.07 Å
Zn ×4; neighbours 4 O at 1.92–1.96 Å
Zn ×4; neighbours 4 O at 1.92–1.99 Å
P ×4; neighbours 4 O at 1.51–1.59 Å
P ×4; neighbours 4 O at 1.50–1.57 Å
P ×4; neighbours 4 O at 1.51–1.60 Å
H ×4; neighbours 1 O at 0.98 Å
H ×4; neighbours 1 O at 0.97 Å
H ×4; neighbours 1 N at 1.04 Å
H ×4; neighbours 1 N at 1.03 Å
H ×4; neighbours 1 C at 1.08 Å
H ×4; neighbours 1 C at 1.09 Å
H ×4; neighbours 1 C at 1.08 Å
H ×4; neighbours 1 C at 1.08 Å
H ×4; neighbours 1 C at 1.09 Å
H ×4; neighbours 1 C at 1.09 Å
C ×4; neighbours 3 H at 1.08 Å, 1 N at 1.48 Å
C ×4; neighbours 3 H at 1.08 Å, 1 N at 1.48 Å
N ×4; neighbours 2 H at 1.03 Å, 2 C at 1.48 Å
O ×4; neighbours 1 P at 1.52 Å, 1 Zn at 1.88 Å
O ×4; neighbours 1 P at 1.53 Å, 1 Zn at 1.89 Å
O ×4; neighbours 1 P at 1.55 Å, 2 Zn at 1.96–2.07 Å
O ×4; neighbours 1 P at 1.59 Å, 2 Zn at 1.95–1.98 Å
O ×4; neighbours 1 P at 1.52 Å, 1 Zn at 1.95 Å
O ×4; neighbours 1 P at 1.50 Å, 1 Zn at 1.92 Å
O ×4; neighbours 1 P at 1.53 Å, 1 Zn at 1.94 Å
O ×4; neighbours 1 P at 1.51 Å, 1 Zn at 1.92 Å
O ×4; neighbours 1 P at 1.52 Å, 1 Zn at 1.94 Å
O ×4; neighbours 1 P at 1.51 Å, 1 Zn at 1.99 Å
O ×4; neighbours 1 H at 0.98 Å, 1 P at 1.57 Å
O ×4; neighbours 1 H at 0.97 Å, 1 P at 1.60 Å
O ×4
Volume 344.5 Å³ per formula unit, formation energy -4172 kJ/mol

SrLa3Mn3CrO12
Space group R3 (No. 146), 60 atoms in the conventional cell
Cell: a = 5.492 Å, c = 26.489 Å
Sr ×3; neighbours 12 O at 2.53–2.96 Å
La ×3; neighbours 12 O at 2.44–3.05 Å
La ×3; neighbours 12 O at 2.47–3.03 Å
La ×3; neighbours 12 O at 2.44–3.06 Å
Mn ×3; neighbours 6 O at 1.90–1.95 Å
Mn ×3; neighbours 6 O at 1.91–1.94 Å
Mn ×3; neighbours 6 O at 1.98–2.00 Å
Cr ×3; neighbours 6 O at 1.96 Å
O ×9; neighbours 2 Mn at 1.90–1.98 Å, 2 Sr at 2.53–2.96 Å, 2 La at 2.69–2.70 Å
O ×9; neighbours 1 Mn at 1.94 Å, 1 Cr at 1.97 Å, 4 La at 2.44–3.05 Å
O ×9; neighbours 1 Mn at 1.95 Å, 1 Cr at 1.96 Å, 3 La at 2.44–3.06 Å, 1 Sr at 2.79 Å
O ×9; neighbours 2 Mn at 1.91–2.00 Å, 3 La at 2.47–3.03 Å, 1 Sr at 2.78 Å
Volume 230.7 Å³ per formula unit, formation energy -5672 kJ/mol